## Polymorphs of Ba2V2O5 (computed, ±7 meV/atom)

a) P1, 130.6 Å³ per formula unit, energy above the lowest 9 meV/atom
   Ba: 10 O at 2.61–3.38 Å
   V: 5 O at 1.80–2.15 Å, 0 to 2 V at 2.36–2.51 Å
   O: 2 V at 1.80–2.15 Å, 4 Ba at 2.61–3.38 Å

b) P4/mmm, 124.5 Å³ per formula unit, energy above the lowest 0 meV/atom
   Ba: 8 to 12 O at 2.73–2.89 Å
   V: 5 O at 1.92–1.98 Å
   O: 2 V at 1.92–1.98 Å, 4 Ba at 2.73–2.89 Å